Relaxed crystal structures (computed, machine-learned potential, ±0.05 eV/atom)

Na2CoP2O7
Space group P2_1/c (No. 14), 48 atoms in the conventional cell
Cell: a = 5.188 Å, b = 8.837 Å, c = 13.284 Å, β = 90.60 °
Na ×4 at 0.2753 0.8651 0.6091
Na ×4 at 0.7593 0.8633 0.2071
Co ×4 at 0.2711 0.7646 0.3334
P ×4 at 0.2567 0.0496 0.1900
P ×4 at 0.2246 0.2653 0.0372
O ×4 at 0.5228 0.0967 0.2280
O ×4 at 0.0361 0.3650 0.7364
O ×4 at 0.2254 0.8794 0.1999
O ×4 at 0.2494 0.0885 0.0722
O ×4 at 0.9393 0.3065 0.0475
O ×4 at 0.3872 0.1448 0.6135
O ×4 at 0.3190 0.2712 0.9322
Volume 152.3 Å³ per formula unit, formation energy -2.371 eV/atom

SrCa7Mn7CrO21
Space group P1 (No. 1), 148 atoms in the conventional cell
Cell: a = 10.787 Å, b = 10.800 Å, c = 15.126 Å, α = 90.13 °, β = 90.29 °, γ = 91.05 °
Sr: neighbours 8 to 10 O at 2.34–3.31 Å
Ca: neighbours 7 to 11 O at 2.25–3.14 Å
Mn: neighbours 4 to 6 O at 1.81–2.38 Å
Cr: neighbours 4 to 6 O at 1.70–2.11 Å
O: neighbours 0 to 2 Mn at 1.81–2.38 Å, 0 to 4 Ca at 2.25–3.14 Å, 0 to 2 Sr at 2.34–3.31 Å, 0 to 2 Cr at 1.70–2.11 Å
Volume 440.5 Å³ per formula unit, formation energy -2.552 eV/atom

NbO
Space group P4/mmm (No. 123), 2 atoms in the conventional cell
Cell: a = 2.903 Å, c = 3.832 Å
Nb ×1 at 0.5000 0.5000 0.0000
O ×1 at 0.5000 0.5000 0.5000
Volume 32.3 Å³ per formula unit, formation energy -1.201 eV/atom

CsBC4N4
Space group I4_1/a (No. 88), 40 atoms in the conventional cell, origin choice 2
Cell: a = 7.246 Å, c = 14.926 Å
Cs ×4 at 0.5000 0.2500 0.8750
B ×4 at 0.0000 0.7500 0.8750
C ×16 at 0.8585 0.8620 0.9356
N ×16 at 0.7542 0.9455 0.9781
Volume 195.9 Å³ per formula unit, formation energy -0.071 eV/atom
Same arrangement of atoms: KBC4N4, RbBC4N4

MnB4
Space group Immm (No. 71), 10 atoms in the conventional cell
Cell: a = 2.946 Å, b = 4.637 Å, c = 5.361 Å
Mn ×2 at 0.5000 0.5000 0.5000
B ×8 at 0.5000 0.7030 0.8408
Volume 36.6 Å³ per formula unit, formation energy -0.189 eV/atom

CdH12C2N2Cl4
Space group Cmce (No. 64), 84 atoms in the conventional cell
Cell: a = 7.377 Å, b = 18.999 Å, c = 7.416 Å
Cd ×4 at 0.0000 0.0000 0.0000
H ×16 at 0.3886 0.9137 0.0247
H ×8 at 0.5000 0.8887 0.8385
H ×16 at 0.3795 0.7876 0.9912
H ×8 at 0.5000 0.8137 0.1888
C ×8 at 0.5000 0.8135 0.0422
N ×8 at 0.5000 0.8873 0.9776
Cl ×8 at 0.7500 0.9827 0.2500
Cl ×8 at 0.0000 0.8677 0.9487
Volume 259.9 Å³ per formula unit, formation energy -0.586 eV/atom